# Crystal structures of CaGe2O5 (computed, machine-learned potential, ±7 meV/atom)

1) Pbam, 85.5 Å³ per formula unit, relative energy 1 meV/atom; a = 7.278 Å, b = 8.252 Å, c = 5.695 Å
   Ca: 8 O at 2.31–2.52 Å
   Ge: 5 to 6 O at 1.81–1.93 Å, 0 to 1 Ge at 2.81 Å
   O: 2 to 3 Ge at 1.81–1.93 Å, 0 to 2 Ca at 2.31–2.52 Å
2) P-1, 89.5 Å³ per formula unit, relative energy 0 meV/atom; a = 5.397 Å, b = 5.509 Å, c = 6.841 Å, α = 105.1 °, β = 101.9 °, γ = 106.8 °
   Ca: 8 O at 2.28–2.83 Å
   Ge: 4 to 6 O at 1.74–1.96 Å
   O: 2 Ge at 1.74–1.96 Å, 1 to 2 Ca at 2.28–2.83 Å
3) C2/c, 89.8 Å³ per formula unit, relative energy 0 meV/atom; a = 6.520 Å, b = 8.751 Å, c = 6.847 Å, β = 113.1 °
   Ca: 9 O at 2.28–3.09 Å
   Ge: 4 to 6 O at 1.74–1.94 Å
   O: 2 Ge at 1.74–1.94 Å, 1 to 2 Ca at 2.28–3.09 Å

---

# CaE2Ge2 in I4/mmm (No. 139): E = Co, Rh and Ir (±0.05 eV/atom)

compound: CaCo2Ge2, CaRh2Ge2, CaIr2Ge2
a (Å): 3.967, 4.129, 4.144
c (Å): 10.278, 10.299, 10.277
energy of formation (eV/atom): -0.489, -0.812, -0.649

---

# Relaxed crystal structures (±0.03 eV per atom)

### Na6Ca3Si2GeS4O24
Space group P1 (No. 1), 120 atoms in the conventional cell
Cell: a = 8.812 Å, b = 8.978 Å, c = 21.659 Å, α = 87.69 °, β = 89.87 °, γ = 62.37 °
Na: neighbours 5 to 9 O at 2.19–3.05 Å
Ca: neighbours 6 to 8 O at 2.15–3.10 Å
Si: neighbours 4 O at 1.57–1.75 Å
Ge: neighbours 4 to 6 O at 1.72–2.17 Å
S: neighbours 4 O at 1.44–1.55 Å
O: neighbours 0 to 1 S at 1.44–1.55 Å, 0 to 4 Na at 2.19–3.05 Å, 0 to 2 Ca at 2.15–3.10 Å, 0 to 1 Si at 1.57–1.75 Å, 0 to 1 Ge at 1.72–2.17 Å
Volume 505.5 Å³ per formula unit, formation energy -94.68 eV per formula unit

### NbNSCl6
Space group P-1 (No. 2), 36 atoms in the conventional cell
Cell: a = 6.256 Å, b = 11.926 Å, c = 12.481 Å, α = 83.00 °, β = 77.70 °, γ = 82.42 °
Nb ×2 at 0.0760 0.0212 0.2183; neighbours 5 Cl at 2.26–2.34 Å, 1 N at 2.26 Å
Nb ×2 at 0.1286 0.4633 0.7349; neighbours 1 N at 2.25 Å, 5 Cl at 2.27–2.41 Å
S ×2 at 0.0797 0.2853 0.5236; neighbours 1 N at 1.45 Å, 1 Cl at 2.09 Å
S ×2 at 0.4738 0.2278 0.1680; neighbours 1 N at 1.45 Å, 1 Cl at 2.08 Å
N ×2 at 0.9358 0.6373 0.3936; neighbours 1 S at 1.45 Å, 1 Nb at 2.25 Å
N ×2 at 0.6519 0.8682 0.7924; neighbours 1 S at 1.45 Å, 1 Nb at 2.26 Å
Cl ×2 at 0.6215 0.8181 0.5117; neighbours 1 S at 2.09 Å
Cl ×2 at 0.2065 0.0829 0.7675; neighbours 1 Nb at 2.26 Å
Cl ×2 at 0.1716 0.5674 0.8678; neighbours 1 Nb at 2.27 Å
Cl ×2 at 0.3039 0.5703 0.5813; neighbours 1 Nb at 2.32 Å
Cl ×2 at 0.4001 0.3261 0.0282; neighbours 1 S at 2.08 Å
Cl ×2 at 0.4430 0.3404 0.7333; neighbours 1 Nb at 2.29 Å
Cl ×2 at 0.2058 0.4262 0.2988; neighbours 1 Nb at 2.41 Å
Cl ×2 at 0.3539 0.9174 0.1084; neighbours 1 Nb at 2.29 Å
Cl ×2 at 0.9118 0.3378 0.8474; neighbours 1 Nb at 2.29 Å
Cl ×2 at 0.1920 0.9281 0.3754; neighbours 1 Nb at 2.34 Å
Cl ×2 at 0.8934 0.1664 0.3257; neighbours 1 Nb at 2.34 Å
Cl ×2 at 0.9945 0.1360 0.0638; neighbours 1 Nb at 2.33 Å
Volume 224.4 Å³ per formula unit, formation energy -7.38 eV per formula unit

### Mn2V3WP6O24
Space group P1 (No. 1), 36 atoms in the conventional cell
Cell: a = 8.522 Å, b = 8.528 Å, c = 8.559 Å, α = 119.65 °, β = 90.32 °, γ = 119.74 °
Mn ×1 at 0.0021 0.9947 0.9967; neighbours 6 O at 2.17–2.31 Å
Mn ×1 at 0.5009 0.9974 0.4988; neighbours 6 O at 2.19–2.23 Å
V ×1 at 0.3563 0.2824 0.6404; neighbours 6 O at 1.93–2.06 Å
V ×1 at 0.1423 0.7132 0.8581; neighbours 6 O at 1.92–2.05 Å
V ×1 at 0.6440 0.7171 0.3579; neighbours 6 O at 1.92–2.04 Å
P ×1 at 0.7477 0.5020 0.5457; neighbours 4 O at 1.50–1.57 Å
P ×1 at 0.0439 0.7988 0.2529; neighbours 4 O at 1.50–1.57 Å
P ×1 at 0.4528 0.2087 0.9557; neighbours 4 O at 1.49–1.57 Å
P ×1 at 0.5371 0.7875 0.0407; neighbours 4 O at 1.50–1.59 Å
P ×1 at 0.9585 0.2101 0.7476; neighbours 4 O at 1.50–1.59 Å
P ×1 at 0.2540 0.5034 0.4624; neighbours 4 O at 1.49–1.59 Å
W ×1 at 0.8559 0.2871 0.1433; neighbours 6 O at 1.90–2.01 Å
O ×1 at 0.8869 0.8163 0.3175; neighbours 1 P at 1.50 Å, 1 V at 1.92 Å
O ×1 at 0.4995 0.4264 0.1140; neighbours 1 P at 1.49 Å, 1 V at 1.96 Å
O ×1 at 0.6875 0.6179 0.5027; neighbours 1 P at 1.50 Å, 1 V at 1.93 Å
O ×1 at 0.9128 0.6756 0.7359; neighbours 1 P at 1.53 Å, 1 V at 2.01 Å, 1 Mn at 2.21 Å
O ×1 at 0.8152 0.3847 0.3841; neighbours 1 P at 1.57 Å, 1 W at 1.91 Å
O ×1 at 0.5875 0.3161 0.5527; neighbours 1 P at 1.53 Å, 1 V at 2.05 Å, 1 Mn at 2.22 Å
O ×1 at 0.0570 0.8262 0.0892; neighbours 1 P at 1.53 Å, 1 V at 2.05 Å, 1 Mn at 2.17 Å
O ×1 at 0.2372 0.9630 0.4116; neighbours 1 P at 1.52 Å, 1 V at 2.06 Å, 1 Mn at 2.19 Å
O ×1 at 0.3846 0.8195 0.0072; neighbours 1 P at 1.51 Å, 1 V at 1.92 Å
O ×1 at 0.4463 0.1774 0.7629; neighbours 1 P at 1.53 Å, 1 V at 2.02 Å, 1 Mn at 2.23 Å
O ×1 at 0.7373 0.9795 0.0658; neighbours 1 P at 1.59 Å, 1 W at 2.00 Å, 1 Mn at 2.29 Å
O ×1 at 0.9976 0.4303 0.8169; neighbours 1 P at 1.50 Å, 1 V at 1.92 Å
O ×1 at 0.9992 0.5685 0.1836; neighbours 1 P at 1.57 Å, 1 W at 1.91 Å
O ×1 at 0.2616 0.0269 0.9378; neighbours 1 P at 1.53 Å, 1 V at 2.04 Å, 1 Mn at 2.18 Å
O ×1 at 0.5603 0.8229 0.2360; neighbours 1 P at 1.54 Å, 1 V at 1.99 Å, 1 Mn at 2.23 Å
O ×1 at 0.6146 0.1818 0.9973; neighbours 1 P at 1.57 Å, 1 W at 1.90 Å
O ×1 at 0.7632 0.0317 0.5896; neighbours 1 P at 1.53 Å, 1 V at 2.04 Å, 1 Mn at 2.19 Å
O ×1 at 0.9367 0.1768 0.9146; neighbours 1 P at 1.59 Å, 1 W at 2.01 Å, 1 Mn at 2.27 Å
O ×1 at 0.4131 0.6757 0.4391; neighbours 1 P at 1.53 Å, 1 V at 2.01 Å, 1 Mn at 2.22 Å
O ×1 at 0.1889 0.6165 0.6148; neighbours 1 P at 1.49 Å, 1 V at 1.95 Å
O ×1 at 0.0862 0.3279 0.2632; neighbours 1 P at 1.59 Å, 1 W at 1.99 Å, 1 Mn at 2.31 Å
O ×1 at 0.3050 0.3691 0.4873; neighbours 1 P at 1.51 Å, 1 V at 1.93 Å
O ×1 at 0.5091 0.5801 0.8810; neighbours 1 P at 1.50 Å, 1 V at 1.97 Å
O ×1 at 0.1173 0.1866 0.6950; neighbours 1 P at 1.50 Å, 1 V at 1.94 Å
Volume 442.7 Å³ per formula unit, formation energy -89.74 eV per formula unit

### Ag2MgBr2O8
Space group C2 (No. 5), 26 atoms in the conventional cell
Cell: a = 6.790 Å, b = 14.848 Å, c = 5.311 Å, β = 113.05 °
Mg ×2 at 0.0000 0.3019 0.5000; neighbours 6 O at 1.99–2.23 Å
Ag ×2 at 0.0000 0.0927 0.5000; neighbours 4 O at 2.37–2.43 Å
Ag ×2 at 0.5000 0.2199 0.0000; neighbours 2 O at 2.09 Å
Br ×2 at 0.0000 0.4938 0.5000; neighbours 4 O at 1.61 Å
Br ×2 at 0.0000 0.2206 0.0000; neighbours 4 O at 1.67–1.89 Å
O ×4 at 0.6222 0.0566 0.3600; neighbours 1 Br at 1.61 Å, 1 Ag at 2.43 Å
O ×4 at 0.1685 0.2154 0.7891; neighbours 1 Br at 1.89 Å, 1 Mg at 1.99 Å, 2 Ag at 2.09–2.37 Å
O ×4 at 0.8280 0.2857 0.7566; neighbours 1 Br at 1.67 Å, 1 Mg at 2.13 Å
O ×4 at 0.8317 0.4254 0.2820; neighbours 1 Br at 1.63 Å, 1 Mg at 2.23 Å
Volume 246.4 Å³ per formula unit, formation energy -3.12 eV per formula unit

---

# Crystal structures of CaCu2Ge4O12 (±3 kcal/mol)

A) C2, 223.8 Å³ per formula unit, energy above the lowest 0.0 kcal/mol; a = 9.865 Å, b = 8.826 Å, c = 5.404 Å, β = 108.0 °
   Ca: 8 O at 2.36–2.65 Å
   Cu: 6 O at 1.93–2.09 Å
   Ge: 4 O at 1.71–1.77 Å
   O: 1 to 2 Ge at 1.71–1.77 Å, 0 to 1 Ca at 2.36–2.65 Å, 0 to 2 Cu at 1.93–2.09 Å
B) P2_1, 228.5 Å³ per formula unit, energy above the lowest 5.3 kcal/mol; a = 5.268 Å, b = 8.884 Å, c = 9.993 Å, β = 102.3 °
   Ca: 8 O at 2.29–2.65 Å
   Cu: 6 O at 1.81–2.45 Å
   Ge: 4 to 5 O at 1.72–2.03 Å, 0 to 1 Ge at 2.83 Å
   O: 1 to 2 Ge at 1.72–2.03 Å, 0 to 1 Ca at 2.29–2.65 Å, 0 to 2 Cu at 1.81–2.45 Å

---

# Relaxed crystal structures (±3 kJ/mol per atom)

### Na8Ca3Si3GeS3O24
Space group P1 (No. 1), 126 atoms in the conventional cell
Cell: a = 8.969 Å, b = 9.088 Å, c = 21.650 Å, α = 90.76 °, β = 91.32 °, γ = 118.62 °
Na: neighbours 5 to 9 O at 2.15–3.04 Å
Ca: neighbours 6 to 8 O at 2.14–3.12 Å
Si: neighbours 4 O at 1.58–1.77 Å
Ge: neighbours 5 O at 1.75–2.07 Å
S: neighbours 4 O at 1.45–1.53 Å
O: neighbours 0 to 1 S at 1.45–1.53 Å, 0 to 2 Ca at 2.14–3.12 Å, 0 to 4 Na at 2.15–3.04 Å, 0 to 1 Si at 1.58–1.77 Å, 0 to 1 Ge at 1.75–2.07 Å
Volume 516.0 Å³ per formula unit, formation energy -9980 kJ/mol

### Na4CaSi3Ge3S3O24
Space group P1 (No. 1), 114 atoms in the conventional cell
Cell: a = 8.506 Å, b = 8.578 Å, c = 22.468 Å, α = 94.20 °, β = 91.27 °, γ = 118.66 °
Na: neighbours 5 to 8 O at 2.15–2.98 Å
Ca: neighbours 6 to 7 O at 2.20–2.62 Å
Si: neighbours 4 O at 1.54–1.71 Å
Ge: neighbours 4 to 6 O at 1.70–2.08 Å
S: neighbours 4 O at 1.42–1.58 Å
O: neighbours 0 to 1 Si at 1.54–1.71 Å, 0 to 1 Ca at 2.20–2.62 Å, 0 to 3 Na at 2.15–2.98 Å, 0 to 1 S at 1.42–1.58 Å, 0 to 1 Ge at 1.70–2.08 Å
Volume 477.2 Å³ per formula unit, formation energy -8136 kJ/mol

### Na2CaSi2Ge3S4O24
Space group P1 (No. 1), 108 atoms in the conventional cell
Cell: a = 8.327 Å, b = 8.338 Å, c = 21.907 Å, α = 87.05 °, β = 88.72 °, γ = 60.90 °
Na: neighbours 6 to 9 O at 2.16–3.03 Å
Ca: neighbours 6 to 7 O at 2.14–2.53 Å
Si: neighbours 4 O at 1.56–1.68 Å
Ge: neighbours 4 to 6 O at 1.68–2.08 Å
S: neighbours 4 O at 1.42–1.53 Å
O: neighbours 0 to 1 S at 1.42–1.53 Å, 0 to 1 Ge at 1.68–2.08 Å, 0 to 2 Na at 2.16–3.03 Å, 0 to 1 Si at 1.56–1.68 Å, 0 to 1 Ca at 2.14–2.53 Å
Volume 442.4 Å³ per formula unit, formation energy -7084 kJ/mol

### Na6CaSi4Ge3S2O24
Space group P1 (No. 1), 120 atoms in the conventional cell
Cell: a = 8.674 Å, b = 8.692 Å, c = 21.950 Å, α = 93.42 °, β = 90.28 °, γ = 119.45 °
Na: neighbours 6 to 9 O at 2.18–3.04 Å
Ca: neighbours 6 O at 2.18–2.60 Å
Si: neighbours 4 O at 1.55–1.71 Å
Ge: neighbours 4 to 6 O at 1.72–2.11 Å
S: neighbours 4 O at 1.43–1.54 Å
O: neighbours 0 to 1 S at 1.43–1.54 Å, 0 to 1 Ca at 2.18–2.60 Å, 0 to 4 Na at 2.18–3.04 Å, 0 to 1 Si at 1.55–1.71 Å, 0 to 1 Ge at 1.72–2.11 Å
Volume 479.1 Å³ per formula unit, formation energy -9053 kJ/mol

### Na2Ca4SiGe4S11O48
Space group P1 (No. 1), 210 atoms in the conventional cell
Cell: a = 8.136 Å, b = 14.177 Å, c = 22.767 Å, α = 90.02 °, β = 90.23 °, γ = 90.64 °
Na: neighbours 6 to 8 O at 2.23–3.00 Å
Ca: neighbours 6 to 9 O at 2.14–3.14 Å
Si: neighbours 4 O at 1.56–1.68 Å
Ge: neighbours 6 O at 1.72–2.07 Å
S: neighbours 4 O at 1.42–1.55 Å
O: neighbours 0 to 1 S at 1.42–1.55 Å, 0 to 2 Ca at 2.14–3.14 Å, 0 to 1 Na at 2.23–3.00 Å, 0 to 1 Ge at 1.72–2.07 Å, 0 to 1 Si at 1.56–1.68 Å
Volume 875.3 Å³ per formula unit, formation energy -13241 kJ/mol

### Na10Ca3Si6Ge5S6O48
Space group P1 (No. 1), 234 atoms in the conventional cell
Cell: a = 8.747 Å, b = 15.047 Å, c = 22.643 Å, α = 86.13 °, β = 86.69 °, γ = 89.77 °
Na: neighbours 5 to 8 O at 2.12–3.04 Å
Ca: neighbours 5 to 8 O at 2.17–3.14 Å
Si: neighbours 4 O at 1.55–1.73 Å, 0 to 1 Ge at 2.62–2.64 Å
Ge: neighbours 4 to 6 O at 1.70–2.17 Å, 0 to 1 Si at 2.62–2.64 Å
S: neighbours 4 O at 1.44–1.61 Å
O: neighbours 0 to 1 Si at 1.55–1.73 Å, 0 to 2 Ge at 1.70–2.17 Å, 0 to 1 S at 1.44–1.61 Å, 0 to 1 Ca at 2.17–3.14 Å, 0 to 3 Na at 2.12–3.04 Å
Volume 989.5 Å³ per formula unit, formation energy -17176 kJ/mol

### Na10Ca6Si3Ge2S9O48
Space group P1 (No. 1), 234 atoms in the conventional cell
Cell: a = 9.090 Å, b = 15.084 Å, c = 22.285 Å, α = 90.76 °, β = 90.34 °, γ = 91.06 °
Na: neighbours 5 to 8 O at 2.18–3.04 Å
Ca: neighbours 6 to 8 O at 2.19–3.06 Å
Si: neighbours 4 O at 1.57–1.76 Å
Ge: neighbours 4 to 6 O at 1.69–2.15 Å
S: neighbours 4 O at 1.43–1.56 Å
O: neighbours 0 to 1 Si at 1.57–1.76 Å, 0 to 3 Na at 2.18–3.04 Å, 0 to 2 Ca at 2.19–3.06 Å, 0 to 1 S at 1.43–1.56 Å, 0 to 1 Ge at 1.69–2.15 Å
Volume 1018.3 Å³ per formula unit, formation energy -17342 kJ/mol

### Na6Ca2Si3Ge2S3O24
Space group P1 (No. 1), 120 atoms in the conventional cell
Cell: a = 8.808 Å, b = 8.836 Å, c = 22.781 Å, α = 93.85 °, β = 91.38 °, γ = 118.53 °
Na: neighbours 5 to 8 O at 2.17–3.03 Å
Ca: neighbours 6 to 8 O at 2.19–2.96 Å
Si: neighbours 4 O at 1.56–1.73 Å
Ge: neighbours 3 to 6 O at 1.72–2.00 Å
S: neighbours 4 O at 1.43–1.57 Å
O: neighbours 0 to 1 Si at 1.56–1.73 Å, 0 to 2 Ca at 2.19–2.96 Å, 0 to 3 Na at 2.17–3.03 Å, 0 to 1 S at 1.43–1.57 Å, 0 to 1 Ge at 1.72–2.00 Å
Volume 517.0 Å³ per formula unit, formation energy -8944 kJ/mol